Lowest-energy products of mixtures of solids, 0 K (calculated)

4 Fe2O3 + 4 Mo → 5 Fe + Fe3O4 + 4 MoO2   -156 ± 50 kJ/mol
GeBr4 + CsBr: no products of lower energy found
5 La2O3 + 4 Bi2O3 → La10Bi8O27   -250 ± 60 kJ/mol


ScBr3 + AuBr3: no products of lower energy found
MgI2 + NaI: no products of lower energy found
SbCl5 + 5 Li -> Sb + 5 LiCl   −1581 ± 20 kJ/mol
EuN + TmN: no products of lower energy found
3 CdCl2 + 2 Al -> 3 Cd + 2 AlCl3   −238 ± 20 kJ/mol
SrTe + Hg: no products of lower energy found


SmF3 + NbF5: no products of lower energy found
RbBr + TcBr4: no products of lower energy found
PdTe2 + HgTe: no products of lower energy found